## Relaxed crystal structure (computed, from a machine-learned potential, ±5 kJ/mol per atom)

Li2CuSb
Space group F-43m (No. 216), 16 atoms in the conventional cell
Cell: a = 6.273 Å
Li ×4 at 0.5000 0.5000 0.0000; neighbours 4 Cu at 2.72 Å, 4 Li at 2.72 Å, 6 Sb at 3.14 Å
Li ×4 at 0.7500 0.7500 0.2500; neighbours 4 Sb at 2.72 Å, 4 Li at 2.72 Å, 6 Cu at 3.14 Å
Cu ×4 at 0.2500 0.7500 0.2500; neighbours 10 Li at 2.72–3.14 Å, 4 Sb at 2.72 Å
Sb ×4 at 0.5000 0.0000 0.0000; neighbours 10 Li at 2.72–3.14 Å, 4 Cu at 2.72 Å
Volume 61.7 Å³ per formula unit, formation energy -196 kJ/mol